# Crystal structures (computed, machine-learned potential, ±0.03 eV/atom)

### NaMg6BO7
Space group Cm (No. 8), 30 atoms in the conventional cell
Cell: a = 6.161 Å, b = 6.114 Å, c = 7.941 Å, β = 90.55 °
Na ×2 at 0.0061 0.0000 0.9977; neighbours 5 O at 2.16–2.44 Å
Mg ×2 at 0.5008 0.0000 0.0048; neighbours 6 O at 2.01–2.17 Å
Mg ×2 at 0.5014 0.0000 0.5035; neighbours 6 O at 1.95–2.22 Å
Mg ×4 at 0.2669 0.2631 0.2585; neighbours 4 O at 2.02–2.18 Å
Mg ×4 at 0.7528 0.7552 0.7518; neighbours 6 O at 2.00–2.36 Å
B ×2 at 0.0662 0.0000 0.5123; neighbours 3 O at 1.47–1.52 Å
O ×2 at 0.9769 0.0000 0.6905; neighbours 1 B at 1.52 Å, 4 Mg at 2.10–2.36 Å, 1 Na at 2.44 Å
O ×2 at 0.5015 0.0000 0.2584; neighbours 6 Mg at 1.95–2.18 Å
O ×2 at 0.4990 0.0000 0.7496; neighbours 6 Mg at 1.95–2.18 Å
O ×4 at 0.2530 0.2514 0.0043; neighbours 4 Mg at 2.00–2.17 Å, 2 Na at 2.16 Å
O ×4 at 0.2012 0.1982 0.5021; neighbours 1 B at 1.47 Å, 4 Mg at 2.02–2.22 Å
Volume 149.6 Å³ per formula unit, formation energy -2.537 eV/atom

### NaMg6BO8
Space group Amm2 (No. 38), 32 atoms in the conventional cell
Cell: a = 7.914 Å, b = 6.093 Å, c = 6.156 Å
Na ×2 at 0.5000 0.5000 0.4964; neighbours 6 O at 2.16–2.56 Å
Mg ×2 at 0.5000 0.5000 0.9993; neighbours 6 O at 2.01–2.17 Å
Mg ×2 at 0.0000 0.5000 0.9946; neighbours 6 O at 1.95–2.23 Å
Mg ×8 at 0.7531 0.7558 0.2439; neighbours 6 O at 2.00–2.39 Å
B ×2 at 0.0000 0.5000 0.4206; neighbours 4 O at 1.48–1.54 Å
O ×4 at 0.8224 0.5000 0.5240; neighbours 1 B at 1.54 Å, 4 Mg at 2.09–2.39 Å, 1 Na at 2.56 Å
O ×4 at 0.7537 0.5000 0.9987; neighbours 6 Mg at 1.95–2.17 Å
O ×4 at 0.5000 0.7505 0.2478; neighbours 4 Mg at 2.00–2.17 Å, 2 Na at 2.16 Å
O ×4 at 0.0000 0.7012 0.2862; neighbours 1 B at 1.48 Å, 4 Mg at 2.00–2.23 Å
Volume 148.4 Å³ per formula unit, formation energy -2.838 eV/atom

### NaMg14BO16
Space group Pmm2 (No. 25), 32 atoms in the conventional cell
Cell: a = 8.129 Å, b = 8.617 Å, c = 4.242 Å
Na ×1 at 0.5000 0.0000 0.0037; neighbours 6 O at 2.12–2.70 Å
Mg ×1 at 0.5000 0.5000 0.0001; neighbours 6 O at 2.02–2.12 Å
Mg ×1 at 0.0000 0.5000 0.0020; neighbours 6 O at 1.99–2.12 Å
Mg ×2 at 0.7553 0.0000 0.5094; neighbours 6 O at 2.02–2.34 Å
Mg ×2 at 0.7482 0.5000 0.4998; neighbours 6 O at 2.02–2.20 Å
Mg ×2 at 0.5000 0.2458 0.5000; neighbours 6 O at 2.05–2.19 Å
Mg ×2 at 0.0000 0.2570 0.5033; neighbours 6 O at 2.02–2.24 Å
Mg ×4 at 0.7548 0.2570 0.9994; neighbours 6 O at 2.00–2.31 Å
B ×1 at 0.0000 0.0000 0.0916; neighbours 3 O at 1.39–1.45 Å
O ×2 at 0.5000 0.2578 0.9999; neighbours 5 Mg at 2.07–2.12 Å, 1 Na at 2.22 Å
O ×2 at 0.0000 0.2688 0.0022; neighbours 5 Mg at 1.99–2.13 Å
O ×4 at 0.7516 0.2445 0.4991; neighbours 6 Mg at 2.02–2.20 Å
O ×1 at 0.5000 0.0000 0.5034; neighbours 4 Mg at 2.08–2.12 Å, 2 Na at 2.12 Å
O ×1 at 0.0000 0.0000 0.4200; neighbours 1 B at 1.39 Å, 4 Mg at 2.02–2.24 Å
O ×1 at 0.5000 0.5000 0.5001; neighbours 6 Mg at 2.02–2.19 Å
O ×1 at 0.0000 0.5000 0.5019; neighbours 6 Mg at 2.05–2.12 Å
O ×2 at 0.8324 0.0000 0.9768; neighbours 1 B at 1.45 Å, 4 Mg at 2.08–2.34 Å, 1 Na at 2.70 Å
O ×2 at 0.7487 0.5000 0.9998; neighbours 6 Mg at 2.02–2.12 Å
Volume 297.2 Å³ per formula unit, formation energy -2.957 eV/atom

### NaMg30BO31
Space group Pmm2 (No. 25), 63 atoms in the conventional cell
Cell: a = 8.247 Å, b = 8.496 Å, c = 8.422 Å
Na ×1 at 0.5000 0.5000 0.9971; neighbours 6 O at 2.17–2.76 Å
Mg ×1 at 0.5000 0.0000 0.9980; neighbours 6 O at 2.05–2.13 Å
Mg ×1 at 0.0000 0.0000 0.9961; neighbours 6 O at 1.96–2.17 Å
Mg ×1 at 0.5000 0.5000 0.4985; neighbours 6 O at 2.03–2.13 Å
Mg ×1 at 0.0000 0.5000 0.4998; neighbours 5 O at 1.92–2.11 Å
Mg ×1 at 0.5000 0.0000 0.5001; neighbours 6 O at 2.06–2.12 Å
Mg ×1 at 0.0000 0.0000 0.5015; neighbours 6 O at 2.06–2.14 Å
Mg ×4 at 0.7563 0.7561 0.9996; neighbours 6 O at 2.01–2.27 Å
Mg ×4 at 0.7501 0.7501 0.4986; neighbours 6 O at 2.06–2.13 Å
Mg ×2 at 0.7473 0.5000 0.2505; neighbours 5 O at 2.04–2.13 Å
Mg ×2 at 0.7480 0.0000 0.2494; neighbours 6 O at 2.05–2.14 Å
Mg ×2 at 0.7593 0.5000 0.7442; neighbours 6 O at 1.99–2.34 Å
Mg ×2 at 0.7503 0.0000 0.7490; neighbours 6 O at 2.06–2.16 Å
Mg ×2 at 0.5000 0.7492 0.2467; neighbours 6 O at 2.07–2.13 Å
Mg ×2 at 0.0000 0.7621 0.2462; neighbours 5 O at 2.02–2.08 Å
Mg ×2 at 0.5000 0.7470 0.7513; neighbours 6 O at 2.07–2.15 Å
Mg ×2 at 0.0000 0.7427 0.7550; neighbours 6 O at 2.06–2.20 Å
B ×1 at 0.0000 0.5000 0.0725; neighbours 2 O at 1.46 Å
O ×1 at 0.5000 0.5000 0.2550; neighbours 5 Mg at 2.04–2.12 Å, 1 Na at 2.17 Å
O ×1 at 0.5000 0.0000 0.2511; neighbours 6 Mg at 2.05–2.13 Å
O ×1 at 0.0000 0.0000 0.2534; neighbours 6 Mg at 2.02–2.17 Å
O ×1 at 0.5000 0.5000 0.7398; neighbours 5 Mg at 2.03–2.14 Å, 1 Na at 2.17 Å
O ×1 at 0.0000 0.5000 0.7280; neighbours 5 Mg at 1.92–2.07 Å
O ×1 at 0.5000 0.0000 0.7473; neighbours 6 Mg at 2.06–2.15 Å
O ×1 at 0.0000 0.0000 0.7456; neighbours 6 Mg at 2.06–2.19 Å
O ×4 at 0.7508 0.7478 0.2476; neighbours 6 Mg at 2.06–2.14 Å
O ×4 at 0.7507 0.7461 0.7514; neighbours 6 Mg at 2.06–2.16 Å
O ×2 at 0.8341 0.5000 0.0122; neighbours 1 B at 1.46 Å, 4 Mg at 2.13–2.34 Å, 1 Na at 2.76 Å
O ×2 at 0.7484 0.0000 0.9992; neighbours 6 Mg at 2.05–2.11 Å
O ×2 at 0.7529 0.5000 0.4921; neighbours 6 Mg at 2.04–2.13 Å
O ×2 at 0.7501 0.0000 0.4994; neighbours 6 Mg at 2.06–2.12 Å
O ×2 at 0.5000 0.7567 0.9994; neighbours 5 Mg at 2.07–2.11 Å, 1 Na at 2.18 Å
O ×2 at 0.0000 0.7693 0.0022; neighbours 5 Mg at 1.96–2.09 Å
O ×2 at 0.5000 0.7507 0.4987; neighbours 6 Mg at 2.06–2.13 Å
O ×2 at 0.0000 0.7488 0.4933; neighbours 6 Mg at 2.06–2.20 Å
Volume 590.1 Å³ per formula unit, formation energy -2.961 eV/atom

### NaMgBO3
Space group C2/c (No. 15), 24 atoms in the conventional cell
Cell: a = 4.977 Å, b = 8.769 Å, c = 5.482 Å, β = 100.66 °
Na ×4 at 0.5000 0.1655 0.7500; neighbours 8 O at 2.49–2.59 Å
Mg ×4 at 0.0000 0.0000 0.0000; neighbours 6 O at 2.06–2.10 Å
B ×4 at 0.0000 0.3322 0.7500; neighbours 3 O at 1.37 Å
O ×8 at 0.2775 0.0902 0.3021; neighbours 1 B at 1.37 Å, 2 Mg at 2.07–2.10 Å, 3 Na at 2.54–2.59 Å
O ×4 at 0.0000 0.1754 0.7500; neighbours 1 B at 1.37 Å, 2 Mg at 2.06 Å, 2 Na at 2.49 Å
Volume 58.8 Å³ per formula unit, formation energy -2.741 eV/atom

### NaMgBP2O11
Space group P1 (No. 1), 96 atoms in the conventional cell
Cell: a = 9.714 Å, b = 9.820 Å, c = 14.506 Å, α = 90.02 °, β = 90.12 °, γ = 119.58 °
Na: neighbours 5 to 7 O at 2.27–3.05 Å
Mg: neighbours 4 O at 1.90–1.96 Å
B: neighbours 4 O at 1.46–1.48 Å
P: neighbours 4 O at 1.50–1.58 Å
O: neighbours 0 to 1 P at 1.50–1.58 Å, 0 to 1 Mg at 1.90–1.96 Å, 0 to 2 Na at 2.27–3.05 Å, 0 to 1 B at 1.46–1.48 Å, 0 to 2 O at 1.25–1.29 Å
Volume 200.6 Å³ per formula unit, formation energy -2.112 eV/atom